# Mixtures of solids and their lowest-energy products at 0 K (computed)

CdO + B2O3 → CdB2O4   -0.58 ± 0.12 eV
2 LuCl3 + 3 Ca → 2 Lu + 3 CaCl2   -5.14 ± 0.2 eV
CaI2 + Mn: no products of lower energy found
ZrO2 + Re2O7: no products of lower energy found

* * *

2 RhI3 + 3 Mn = 2 Rh + 3 MnI2
Formation energies (kcal/mol): RhI3 -30.8; Mn 0.0; Rh 0.0; MnI2 -62.2.
ΔE = 2×(0.0) + 3×(-62.2) − 2×(-30.8) − 3×(0.0) ≈ -125 ± 5 kcal/mol

Ga2Te3 + 2 Y = 2 Ga + Y2Te3
Formation energies (kcal/mol): Ga2Te3 -47; Y 0; Ga 0; Y2Te3 -194.
ΔE = 2×(0) + 1×(-194) − 1×(-47) − 2×(0) = -147 ± 6 kcal/mol

Rb2Se + Hf: no products of lower energy found